# Ternary oxides from B2O3 and oxides of the alkaline earth metals (calculated, ±5 kcal/mol)

element  reaction               reaction energy per formula unit formed (kcal/mol)
Mg       MgO + 2 B2O3 ⟶ MgB4O7  -22
Ca       CaO + 2 B2O3 ⟶ CaB4O7  -44
Sr       SrO + 2 B2O3 ⟶ SrB4O7  -62
Ba       BaO + 2 B2O3 ⟶ BaB4O7  -66

* * *

# Relaxed crystal structures (±0.7 kcal/mol per atom)

### LiCoVO4
Space group Pnma (No. 62), 28 atoms in the conventional cell
Cell: a = 10.319 Å, b = 5.986 Å, c = 4.854 Å
Li ×4 at 0.5000 0.0000 0.5000
V ×4 at 0.5927 0.2500 0.9254
Co ×4 at 0.7693 0.2500 0.4895
O ×8 at 0.6673 0.0228 0.7719
O ×4 at 0.9400 0.2500 0.7087
O ×4 at 0.5938 0.2500 0.2763
Volume 75.0 Å³ per formula unit, formation energy -343 kcal/mol

### Na7Y2Hf2Si3P3O24
Space group P1 (No. 1), 123 atoms in the conventional cell
Cell: a = 9.135 Å, b = 9.142 Å, c = 22.071 Å, α = 89.39 °, β = 89.75 °, γ = 60.13 °
Na: neighbours 6 to 8 O at 2.31–3.05 Å
Y: neighbours 6 to 7 O at 2.13–2.85 Å
Hf: neighbours 6 O at 1.98–2.22 Å
Si: neighbours 4 O at 1.60–1.66 Å
P: neighbours 4 O at 1.52–1.56 Å
O: neighbours 0 to 1 P at 1.52–1.56 Å, 0 to 1 Hf at 1.98–2.22 Å, 0 to 3 Na at 2.31–3.05 Å, 0 to 1 Si at 1.60–1.66 Å, 0 to 1 Y at 2.13–2.85 Å
Volume 532.7 Å³ per formula unit, formation energy -2892 kcal/mol

### PtBO3
Space group P1 (No. 1), 5 atoms in the conventional cell
Cell: a = 3.121 Å, b = 3.990 Å, c = 4.604 Å, α = 65.58 °, β = 83.61 °, γ = 81.96 °
B ×1 at 0.3913 0.4377 0.4128
Pt ×1 at 0.0175 0.7853 0.8793
O ×1 at 0.4867 0.1261 0.6866
O ×1 at 0.5389 0.4495 0.1067
O ×1 at 0.0656 0.7014 0.4147
Volume 51.6 Å³ per formula unit, formation energy -144 kcal/mol

### Sr4Bi14O25
Space group P1 (No. 1), 43 atoms in the conventional cell
Cell: a = 3.662 Å, b = 9.733 Å, c = 22.149 Å, α = 102.04 °, β = 90.02 °, γ = 90.01 °
Sr ×1 at 0.5382 0.0967 0.1452
Sr ×1 at 0.9516 0.1994 0.3285
Sr ×1 at 0.2994 0.0884 0.6582
Sr ×1 at 0.3046 0.7877 0.7219
Bi ×1 at 0.0977 0.9593 0.9899
Bi ×1 at 0.5530 0.6729 0.0373
Bi ×1 at 0.0640 0.8469 0.2319
Bi ×1 at 0.0142 0.4132 0.1310
Bi ×1 at 0.5036 0.9155 0.4016
Bi ×1 at 0.5201 0.5199 0.2698
Bi ×1 at 0.8183 0.7842 0.5768
Bi ×1 at 0.1205 0.5682 0.4120
Bi ×1 at 0.4746 0.3482 0.5139
Bi ×1 at 0.7382 0.7077 0.8573
Bi ×1 at 0.2110 0.4422 0.7066
Bi ×1 at 0.0165 0.3903 0.8976
Bi ×1 at 0.8201 0.0848 0.8082
Bi ×1 at 0.5265 0.2735 0.9844
O ×1 at 0.5577 0.9078 0.0456
O ×1 at 0.7929 0.2576 0.6456
O ×1 at 0.0370 0.0515 0.2168
O ×1 at 0.0369 0.2047 0.0897
O ×1 at 0.0946 0.8006 0.4495
O ×1 at 0.0549 0.7101 0.0921
O ×1 at 0.3850 0.2202 0.4186
O ×1 at 0.4544 0.3747 0.3272
O ×1 at 0.1861 0.5969 0.7901
O ×1 at 0.0839 0.9394 0.3282
O ×1 at 0.8000 0.8680 0.4885
O ×1 at 0.1894 0.1165 0.4500
O ×1 at 0.5501 0.4471 0.0660
O ×1 at 0.4920 0.5680 0.6399
O ×1 at 0.8131 0.9126 0.6725
O ×1 at 0.7824 0.2580 0.7148
O ×1 at 0.3270 0.8952 0.5757
O ×1 at 0.7527 0.5870 0.6937
O ×1 at 0.1143 0.7519 0.9392
O ×1 at 0.8155 0.8518 0.7988
O ×1 at 0.7545 0.0625 0.9049
O ×1 at 0.5046 0.5396 0.4815
O ×1 at 0.5530 0.3485 0.1875
O ×1 at 0.5412 0.9388 0.9123
O ×1 at 0.5148 0.6759 0.3696
Volume 772.1 Å³ per formula unit, formation energy -1132 kcal/mol